Crystal structures (calculated, machine-learned potential, ±0.07 eV/atom)

Th3Rh4Sn13
Space group Pm-3n (No. 223), 40 atoms in the conventional cell
Cell: a = 9.645 Å
Th ×6 at 0.5000 0.0000 0.7500; neighbours 12 Sn at 3.38–3.41 Å, 4 Rh at 3.41 Å, 2 Th at 4.82 Å
Sn ×2 at 0.5000 0.5000 0.5000; neighbours 12 Sn at 3.30 Å
Sn ×24 at 0.6514 0.1934 0.5000; neighbours 2 Rh at 2.65 Å, 4 Sn at 2.92–3.30 Å, 3 Th at 3.38–3.41 Å
Rh ×8 at 0.7500 0.2500 0.7500; neighbours 6 Sn at 2.65 Å, 3 Th at 3.41 Å
Volume 448.6 Å³ per formula unit, formation energy -0.604 eV/atom

TiRhSn
Space group F-43m (No. 216), 12 atoms in the conventional cell
Cell: a = 6.150 Å
Ti ×4 at 0.5000 0.5000 0.0000; neighbours 4 Sn at 2.66 Å, 4 Rh at 2.66 Å
Sn ×4 at 0.7500 0.2500 0.7500; neighbours 4 Ti at 2.66 Å, 6 Rh at 3.08 Å
Rh ×4 at 0.7500 0.2500 0.2500; neighbours 4 Ti at 2.66 Å, 6 Sn at 3.08 Å
Volume 58.2 Å³ per formula unit, formation energy -0.083 eV/atom

TiRh2Sn
Space group I4/mmm (No. 139), 8 atoms in the conventional cell
Cell: a = 4.104 Å, c = 7.251 Å
Ti ×2 at 0.5000 0.5000 0.5000; neighbours 8 Rh at 2.74 Å, 6 Sn at 2.90–3.63 Å
Sn ×2 at 0.0000 0.0000 0.5000; neighbours 8 Rh at 2.74 Å, 6 Ti at 2.90–3.63 Å
Rh ×4 at 0.0000 0.5000 0.2500; neighbours 4 Sn at 2.74 Å, 4 Ti at 2.74 Å, 4 Rh at 2.90 Å
Volume 61.1 Å³ per formula unit, formation energy -0.810 eV/atom

TmRhSn
Space group P-62m (No. 189), 9 atoms in the conventional cell
Cell: a = 7.528 Å, c = 3.650 Å
Tm ×3 at 0.0000 0.4010 0.5000; neighbours 5 Rh at 2.93–3.02 Å, 6 Sn at 3.10–3.23 Å, 6 Tm at 3.65–3.98 Å
Sn ×3 at 0.2665 0.2665 0.0000; neighbours 4 Rh at 2.71–2.79 Å, 6 Tm at 3.10–3.23 Å, 2 Sn at 3.47 Å
Rh ×2 at 0.6667 0.3333 0.0000; neighbours 3 Sn at 2.79 Å, 6 Tm at 2.93 Å
Rh ×1 at 0.0000 0.0000 0.5000; neighbours 6 Sn at 2.71 Å, 3 Tm at 3.02 Å
Volume 59.7 Å³ per formula unit, formation energy -0.989 eV/atom

* * *

Crystal structures (±6 kJ/mol per atom)

### TmRh2Sn
Space group Fm-3m (No. 225), 16 atoms in the conventional cell
Cell: a = 6.510 Å
Tm ×4 at 0.0000 0.0000 0.0000; neighbours 8 Rh at 2.82 Å, 6 Sn at 3.25 Å, 12 Tm at 4.60 Å
Sn ×4 at 0.5000 0.5000 0.5000; neighbours 8 Rh at 2.82 Å, 6 Tm at 3.25 Å
Rh ×8 at 0.2500 0.7500 0.7500; neighbours 4 Tm at 2.82 Å, 4 Sn at 2.82 Å, 6 Rh at 3.25 Å
Volume 69.0 Å³ per formula unit, formation energy -347 kJ/mol
Same arrangement of atoms: LuRh2Cd

### URh2Sn
Space group Pnma (No. 62), 16 atoms in the conventional cell
Cell: a = 9.774 Å, b = 4.340 Å, c = 6.970 Å
U ×4 at 0.0985 0.2500 0.8113; neighbours 8 Rh at 2.70–3.23 Å, 6 Sn at 3.26–3.66 Å, 4 U at 3.92–4.34 Å
Sn ×4 at 0.1401 0.2500 0.2898; neighbours 7 Rh at 2.66–3.06 Å, 6 U at 3.26–3.66 Å
Rh ×4 at 0.3913 0.2500 0.0277; neighbours 4 Sn at 2.74–3.06 Å, 4 U at 2.94–3.23 Å, 5 Rh at 3.01–3.22 Å
Rh ×4 at 0.3190 0.2500 0.5767; neighbours 3 Sn at 2.66 Å, 4 U at 2.70–2.96 Å, 3 Rh at 3.01–3.22 Å
Volume 73.9 Å³ per formula unit, formation energy -271 kJ/mol

### VRhSn
Space group F-43m (No. 216), 12 atoms in the conventional cell
Cell: a = 6.004 Å
V ×4 at 0.0000 0.0000 0.5000; neighbours 4 Rh at 2.60 Å, 6 Sn at 3.00 Å
Sn ×4 at 0.5000 0.0000 0.5000; neighbours 4 Rh at 2.60 Å, 6 V at 3.00 Å
Rh ×4 at 0.7500 0.7500 0.2500; neighbours 4 V at 2.60 Å, 4 Sn at 2.60 Å
Volume 54.1 Å³ per formula unit, formation energy -100 kJ/mol
Same arrangement of atoms: CaCdSi, TiPdSi, NaMgP, TaPtGa